QCO3 (Pnma), Q = Ca, Sr and Ba (calculated, ±0.03 eV per atom)

compound  a (Å)  b (Å)  c (Å)  Q–O distance (Å)  energy of formation (eV per formula unit)
CaCO3     5.672  4.937  7.923  2.40              -12.65
SrCO3     5.950  5.083  8.391  2.55              -12.82
BaCO3     6.344  5.293  8.889  2.73              -12.74

* * *

Ca3L (I4/mmm), L = Mg, Sr and Ba (±0.05 eV per atom)

compound  a (Å)  c (Å)   L–Ca distance (Å)  energy of formation (eV per formula unit)
Ca3Mg     5.269  10.626  3.73               0.07
Ca3Sr     5.688  11.275  4.00               0.04
Ca3Ba     5.878  10.948  4.02               0.08